# MgSbNS2Cl6 polymorphs (computed, from a machine-learned potential, ±7 kJ/mol)

A) Cm, 317.1 Å³ per formula unit, energy above the lowest 25.4 kJ/mol; a = 12.167 Å, b = 8.637 Å, c = 7.740 Å, β = 128.8 °
   Mg: 4 Cl at 2.27–2.34 Å
   Sb: 4 Cl at 2.40–2.65 Å
   S: 1 N at 1.49 Å
   N: 2 S at 1.49 Å
   Cl: 0 to 1 Sb at 2.40–2.65 Å, 0 to 1 Mg at 2.27–2.34 Å

B) Imm2, 316.6 Å³ per formula unit, energy above the lowest 25.4 kJ/mol; a = 7.730 Å, b = 8.636 Å, c = 9.483 Å
   Mg: 4 Cl at 2.27–2.34 Å
   Sb: 4 Cl at 2.40–2.65 Å
   S: 1 N at 1.49 Å
   N: 2 S at 1.49 Å
   Cl: 0 to 1 Mg at 2.27–2.34 Å, 0 to 1 Sb at 2.40–2.65 Å

C) P1, 291.5 Å³ per formula unit, energy above the lowest 0.0 kJ/mol; a = 6.741 Å, b = 6.779 Å, c = 7.187 Å, α = 93.7 °, β = 116.9 °, γ = 92.0 °
   Mg: 4 Cl at 2.30–2.39 Å
   Sb: 4 Cl at 2.38–2.77 Å
   S: 1 N at 1.49 Å
   N: 2 S at 1.49 Å
   Cl: 0 to 1 Mg at 2.30–2.39 Å, 0 to 1 Sb at 2.38–2.77 Å